# Crystal structures (calculated, ±0.03 eV per atom)

### Mg14YSiO16
Space group P1 (No. 1), 32 atoms in the conventional cell
Cell: a = 4.333 Å, b = 8.498 Å, c = 8.738 Å, α = 90.47 °, β = 91.30 °, γ = 90.67 °
Y ×1 at 0.0049 0.9814 0.9876; neighbours 6 O at 2.15–2.37 Å
Mg ×1 at 0.0056 0.0088 0.4979; neighbours 6 O at 2.03–2.17 Å
Mg ×1 at 0.0080 0.4940 0.4928; neighbours 6 O at 1.96–2.20 Å
Mg ×1 at 0.4818 0.7362 0.0039; neighbours 6 O at 2.02–2.37 Å
Mg ×1 at 0.5140 0.2752 0.0002; neighbours 6 O at 2.12–2.45 Å
Mg ×1 at 0.5093 0.7496 0.4974; neighbours 6 O at 2.06–2.17 Å
Mg ×1 at 0.5093 0.2529 0.4948; neighbours 6 O at 2.08–2.25 Å
Mg ×1 at 0.5036 0.0000 0.2570; neighbours 6 O at 2.09–2.17 Å
Mg ×1 at 0.4902 0.5002 0.2569; neighbours 6 O at 2.04–2.17 Å
Mg ×1 at 0.5053 0.0029 0.7315; neighbours 6 O at 2.05–2.44 Å
Mg ×1 at 0.5221 0.5017 0.7368; neighbours 5 O at 2.08–2.20 Å
Mg ×1 at 0.9957 0.7551 0.2722; neighbours 6 O at 1.96–2.20 Å
Mg ×1 at 0.0053 0.2440 0.2472; neighbours 6 O at 2.09–2.17 Å
Mg ×1 at 0.0222 0.7369 0.7262; neighbours 5 O at 2.01–2.41 Å
Mg ×1 at 0.0143 0.2646 0.7517; neighbours 6 O at 2.02–2.31 Å
Si ×1 at 0.9692 0.5174 0.0365; neighbours 3 O at 1.66–1.88 Å
O ×1 at 0.0029 0.9980 0.2589; neighbours 5 Mg at 2.07–2.17 Å, 1 Y at 2.37 Å
O ×1 at 0.9907 0.4976 0.2510; neighbours 1 Si at 1.88 Å, 5 Mg at 2.11–2.19 Å
O ×1 at 0.0022 0.0198 0.7304; neighbours 5 Mg at 2.03–2.41 Å, 1 Y at 2.27 Å
O ×1 at 0.0275 0.4997 0.7174; neighbours 5 Mg at 1.96–2.20 Å
O ×1 at 0.4882 0.7500 0.2618; neighbours 6 Mg at 2.06–2.25 Å
O ×1 at 0.5067 0.2511 0.2466; neighbours 6 Mg at 2.12–2.17 Å
O ×1 at 0.5390 0.7466 0.7357; neighbours 6 Mg at 2.08–2.36 Å
O ×1 at 0.5144 0.2568 0.7526; neighbours 6 Mg at 2.09–2.25 Å
O ×1 at 0.5081 0.9868 0.0107; neighbours 4 Mg at 2.13–2.45 Å, 2 Y at 2.17–2.18 Å
O ×1 at 0.3484 0.5089 0.0197; neighbours 1 Si at 1.66 Å, 3 Mg at 2.02–2.15 Å
O ×1 at 0.5054 0.0050 0.4965; neighbours 6 Mg at 2.05–2.17 Å
O ×1 at 0.5096 0.4980 0.4902; neighbours 6 Mg at 2.04–2.17 Å
O ×1 at 0.9466 0.7222 0.0506; neighbours 1 Si at 1.75 Å, 3 Mg at 1.96–2.37 Å, 1 Y at 2.29 Å
O ×1 at 0.0302 0.2338 0.0027; neighbours 4 Mg at 2.12–2.27 Å, 1 Y at 2.15 Å
O ×1 at 0.0099 0.7529 0.4968; neighbours 6 Mg at 1.96–2.20 Å
O ×1 at 0.0097 0.2518 0.4880; neighbours 6 Mg at 2.06–2.31 Å
Volume 321.6 Å³ per formula unit, formation energy -91.79 eV per formula unit

### BiI3
Space group P2_1/c (No. 14), 16 atoms in the conventional cell
Cell: a = 7.358 Å, b = 12.906 Å, c = 7.459 Å, β = 109.93 °
Bi ×4 at 0.5003 0.6667 0.5010; neighbours 6 I at 3.07–3.08 Å
I ×4 at 0.7655 0.4996 0.7539; neighbours 2 Bi at 3.08 Å
I ×4 at 0.2415 0.6654 0.7491; neighbours 2 Bi at 3.07 Å
I ×4 at 0.7603 0.8338 0.7540; neighbours 2 Bi at 3.07 Å
Volume 166.5 Å³ per formula unit, formation energy -1.58 eV per formula unit